Relaxed crystal structures (calculated, from a machine-learned potential, ±0.7 kcal/mol per atom)

K2MoCl6
Space group I4/mmm (No. 139), 18 atoms in the conventional cell
Cell: a = 6.750 Å, c = 10.143 Å
K ×4 at 0.0000 0.5000 0.2500; neighbours 12 Cl at 3.38–3.48 Å
Mo ×2 at 0.0000 0.0000 0.0000; neighbours 6 Cl at 2.35–2.40 Å
Cl ×8 at 0.2466 0.7534 0.0000; neighbours 1 Mo at 2.35 Å, 4 K at 3.48 Å
Cl ×4 at 0.0000 0.0000 0.2370; neighbours 1 Mo at 2.40 Å, 4 K at 3.38 Å
Volume 231.1 Å³ per formula unit, formation energy −335 kcal/mol

K3MoCl6
Space group Fm-3m (No. 225), 40 atoms in the conventional cell
Cell: a = 10.583 Å
K ×8 at 0.7500 0.2500 0.2500; neighbours 12 Cl at 3.75 Å
K ×4 at 0.5000 0.0000 0.0000; neighbours 6 Cl at 2.87 Å
Mo ×4 at 0.0000 0.5000 0.5000; neighbours 6 Cl at 2.42 Å
Cl ×24 at 0.2291 0.0000 0.0000; neighbours 1 Mo at 2.42 Å, 5 K at 2.87–3.75 Å
Volume 296.3 Å³ per formula unit, formation energy −404 kcal/mol

K2MoCl5O
Space group Pnma (No. 62), 36 atoms in the conventional cell
Cell: a = 13.143 Å, b = 9.746 Å, c = 6.816 Å
K ×8 at 0.1455 0.5010 0.1669; neighbours 10 Cl at 3.16–3.63 Å
Mo ×4 at 0.5938 0.2500 0.8264; neighbours 1 O at 1.66 Å, 5 Cl at 2.39–2.59 Å
Cl ×4 at 0.7214 0.2500 0.0778; neighbours 1 Mo at 2.40 Å, 4 K at 3.16–3.42 Å
Cl ×8 at 0.6058 0.4945 0.8061; neighbours 1 Mo at 2.39 Å, 4 K at 3.27–3.63 Å
Cl ×4 at 0.5007 0.7500 0.4755; neighbours 1 Mo at 2.40 Å, 4 K at 3.23–3.37 Å
Cl ×4 at 0.7506 0.2500 0.5975; neighbours 1 Mo at 2.59 Å, 4 K at 3.21–3.34 Å
O ×4 at 0.4948 0.2500 0.9779; neighbours 1 Mo at 1.66 Å
Volume 218.3 Å³ per formula unit, formation energy −370 kcal/mol

KMoPClO5
Space group P4/nmm (No. 129), 18 atoms in the conventional cell, origin choice 2
Cell: a = 6.428 Å, c = 7.232 Å
K ×2 at 0.2500 0.7500 0.5000; neighbours 4 O at 2.93 Å, 4 Cl at 3.23 Å
Mo ×2 at 0.7500 0.7500 0.0949; neighbours 5 O at 1.66–2.02 Å, 1 Cl at 2.58 Å
P ×2 at 0.7500 0.2500 0.0000; neighbours 4 O at 1.53 Å
Cl ×2 at 0.2500 0.2500 0.5481; neighbours 1 Mo at 2.58 Å, 4 K at 3.23 Å
O ×8 at 0.7500 0.0623 0.1303; neighbours 1 P at 1.53 Å, 1 Mo at 2.02 Å, 1 K at 2.93 Å
O ×2 at 0.2500 0.2500 0.1341; neighbours 1 Mo at 1.66 Å
Volume 149.4 Å³ per formula unit, formation energy −469 kcal/mol

K12Mo4S11Cl4O5
Space group P1 (No. 1), 36 atoms in the conventional cell
Cell: a = 6.165 Å, b = 12.220 Å, c = 12.342 Å, α = 90.07 °, β = 90.77 °, γ = 90.91 °
K ×1 at 0.9146 0.7350 0.2774; neighbours 2 O at 2.73–3.12 Å, 2 Cl at 3.08–3.10 Å, 4 S at 3.28–3.75 Å
K ×1 at 0.1058 0.2354 0.7335; neighbours 1 O at 2.81 Å, 2 Cl at 3.10–3.15 Å, 5 S at 3.21–3.68 Å
K ×1 at 0.8995 0.2361 0.2355; neighbours 1 O at 2.78 Å, 2 Cl at 3.10–3.14 Å, 5 S at 3.26–3.64 Å
K ×1 at 0.0942 0.7341 0.7690; neighbours 1 O at 2.82 Å, 2 Cl at 3.08 Å, 4 S at 3.23–3.61 Å
K ×1 at 0.9135 0.9948 0.9790; neighbours 1 O at 2.82 Å, 2 Cl at 3.15–3.18 Å, 5 S at 3.17–3.87 Å
K ×1 at 0.0941 0.4950 0.0221; neighbours 1 O at 2.76 Å, 2 Cl at 3.14–3.16 Å, 5 S at 3.22–3.83 Å
K ×1 at 0.9359 0.5137 0.5198; neighbours 2 O at 2.75–2.88 Å, 2 Cl at 3.13 Å, 4 S at 3.27–3.87 Å
K ×1 at 0.0679 0.9992 0.4788; neighbours 1 O at 2.85 Å, 2 Cl at 3.10 Å, 4 S at 3.17–3.91 Å
K ×1 at 0.4586 0.9896 0.2039; neighbours 1 O at 2.70 Å, 2 Cl at 3.05–3.16 Å, 4 S at 3.24–3.30 Å
K ×1 at 0.5410 0.4894 0.7957; neighbours 1 O at 2.72 Å, 2 Cl at 3.04–3.16 Å, 4 S at 3.20–3.33 Å
K ×1 at 0.4763 0.4865 0.2928; neighbours 1 O at 2.68 Å, 2 Cl at 3.04–3.15 Å, 4 S at 3.24–3.31 Å
K ×1 at 0.5332 0.9866 0.7015; neighbours 1 O at 2.71 Å, 2 Cl at 3.05–3.15 Å, 4 S at 3.25–3.32 Å
Mo ×1 at 0.5024 0.7417 0.0079; neighbours 1 O at 1.73 Å, 3 S at 2.20 Å
Mo ×1 at 0.5058 0.2418 0.9935; neighbours 1 O at 1.73 Å, 3 S at 2.20 Å
Mo ×1 at 0.5024 0.2452 0.4938; neighbours 1 O at 1.74 Å, 3 S at 2.20 Å
Mo ×1 at 0.4787 0.7343 0.5003; neighbours 2 O at 1.74 Å, 2 S at 2.22 Å
S ×1 at 0.4034 0.7215 0.1773; neighbours 1 Mo at 2.20 Å, 5 K at 3.24–3.83 Å
S ×1 at 0.6049 0.2205 0.8243; neighbours 1 Mo at 2.20 Å, 5 K at 3.25–3.87 Å
S ×1 at 0.3989 0.2231 0.3236; neighbours 1 Mo at 2.20 Å, 5 K at 3.24–3.91 Å
S ×1 at 0.5792 0.7193 0.6730; neighbours 1 Mo at 2.22 Å, 5 K at 3.20–3.87 Å
S ×1 at 0.5513 0.9049 0.4487; neighbours 1 Mo at 2.22 Å, 5 K at 3.24–3.75 Å
S ×1 at 0.4189 0.4106 0.5480; neighbours 1 Mo at 2.20 Å, 5 K at 3.27–3.68 Å
S ×1 at 0.5979 0.4078 0.0481; neighbours 1 Mo at 2.20 Å, 5 K at 3.24–3.64 Å
S ×1 at 0.4135 0.9060 0.9507; neighbours 1 Mo at 2.20 Å, 5 K at 3.27–3.61 Å
S ×1 at 0.8566 0.7267 0.0006; neighbours 1 Mo at 2.20 Å, 4 K at 3.22–3.43 Å
S ×1 at 0.1508 0.2260 0.0023; neighbours 1 Mo at 2.20 Å, 4 K at 3.17–3.33 Å
S ×1 at 0.8574 0.2326 0.5030; neighbours 1 Mo at 2.20 Å, 4 K at 3.17–3.47 Å
Cl ×1 at 0.9675 0.9821 0.2328; neighbours 6 K at 3.05–3.16 Å
Cl ×1 at 0.0305 0.4831 0.7680; neighbours 6 K at 3.04–3.16 Å
Cl ×1 at 0.9843 0.4842 0.2697; neighbours 6 K at 3.04–3.15 Å
Cl ×1 at 0.0249 0.9800 0.7284; neighbours 6 K at 3.05–3.18 Å
O ×1 at 0.6333 0.6456 0.4232; neighbours 1 Mo at 1.74 Å, 3 K at 2.68–2.75 Å
O ×1 at 0.3745 0.1481 0.5743; neighbours 1 Mo at 1.74 Å, 3 K at 2.71–2.85 Å
O ×1 at 0.6324 0.1458 0.0750; neighbours 1 Mo at 1.73 Å, 3 K at 2.70–2.82 Å
O ×1 at 0.3727 0.6439 0.9272; neighbours 1 Mo at 1.73 Å, 3 K at 2.72–2.82 Å
O ×1 at 0.2022 0.7055 0.4844; neighbours 1 Mo at 1.74 Å, 2 K at 2.88–3.12 Å
Volume 929.6 Å³ per formula unit, formation energy −1316 kcal/mol

K2OsN3Cl3O5
Space group P-1 (No. 2), 28 atoms in the conventional cell
Cell: a = 6.775 Å, b = 7.584 Å, c = 10.152 Å, α = 90.24 °, β = 103.24 °, γ = 90.62 °
K ×2 at 0.3973 0.2458 0.8725; neighbours 7 O at 2.72–3.35 Å, 2 Cl at 3.12 Å
K ×2 at 0.2210 0.7469 0.4691; neighbours 2 O at 2.74–2.82 Å, 8 Cl at 3.18–3.99 Å
Os ×2 at 0.8891 0.7474 0.7648; neighbours 3 N at 1.75–2.07 Å, 3 Cl at 2.33–2.39 Å
N ×2 at 0.6851 0.9362 0.7955; neighbours 2 O at 1.23–1.24 Å, 1 Os at 2.07 Å
N ×2 at 0.9968 0.2405 0.0626; neighbours 1 O at 1.15 Å, 1 Os at 1.75 Å
N ×2 at 0.7040 0.5472 0.8080; neighbours 2 O at 1.23 Å, 1 Os at 2.07 Å
Cl ×2 at 0.2906 0.2699 0.4605; neighbours 1 Os at 2.33 Å, 4 K at 3.23–3.99 Å
Cl ×2 at 0.0949 0.9746 0.7000; neighbours 1 Os at 2.39 Å, 3 K at 3.12–3.23 Å
Cl ×2 at 0.8865 0.4691 0.2884; neighbours 1 Os at 2.39 Å, 3 K at 3.12–3.30 Å
O ×2 at 0.6404 0.9438 0.9076; neighbours 1 N at 1.24 Å, 2 K at 2.72–2.81 Å
O ×2 at 0.9407 0.2332 0.9465; neighbours 1 N at 1.15 Å, 1 K at 3.35 Å
O ×2 at 0.6353 0.4308 0.7249; neighbours 1 N at 1.23 Å, 2 K at 2.74–2.81 Å
O ×2 at 0.3334 0.4579 0.0778; neighbours 1 N at 1.24 Å, 2 K at 2.74–2.85 Å
O ×2 at 0.3874 0.9567 0.2923; neighbours 1 N at 1.23 Å, 2 K at 2.82–2.90 Å
Volume 253.9 Å³ per formula unit, formation energy −286 kcal/mol

K2PtN3Cl3O6
Space group P2_1/m (No. 11), 30 atoms in the conventional cell
Cell: a = 6.452 Å, b = 7.527 Å, c = 10.765 Å, β = 100.18 °
K ×2 at 0.7080 0.2500 0.4631; neighbours 2 O at 2.76 Å, 8 Cl at 3.16–3.81 Å
K ×2 at 0.1198 0.2500 0.1162; neighbours 8 O at 2.74–2.98 Å, 2 Cl at 3.19 Å
Pt ×2 at 0.3923 0.2500 0.7529; neighbours 3 N at 2.05–2.07 Å, 3 Cl at 2.35 Å
N ×2 at 0.4263 0.7500 0.0683; neighbours 2 O at 1.22 Å, 1 Pt at 2.07 Å
N ×4 at 0.1964 0.4445 0.7987; neighbours 2 O at 1.22 Å, 1 Pt at 2.05 Å
Cl ×4 at 0.6123 0.4726 0.6959; neighbours 1 Pt at 2.35 Å, 3 K at 3.16–3.21 Å
Cl ×2 at 0.2065 0.2500 0.5445; neighbours 1 Pt at 2.35 Å, 4 K at 3.18–3.81 Å
O ×4 at 0.8608 0.9391 0.0992; neighbours 1 N at 1.22 Å, 2 K at 2.74–2.86 Å
O ×4 at 0.1391 0.9382 0.7216; neighbours 1 N at 1.22 Å, 2 K at 2.76–2.98 Å
O ×2 at 0.7631 0.2500 0.9343; neighbours 1 N at 1.22 Å, 1 K at 2.75 Å
O ×2 at 0.4943 0.2500 0.0267; neighbours 1 N at 1.22 Å, 1 K at 2.75 Å
Volume 257.3 Å³ per formula unit, formation energy −283 kcal/mol

KPtNCl3O
Space group Cmc2_1 (No. 36), 28 atoms in the conventional cell
Cell: a = 4.180 Å, b = 18.048 Å, c = 8.600 Å
K ×4 at 0.5000 0.9421 0.0699; neighbours 2 O at 2.73–2.76 Å, 6 Cl at 3.10–3.39 Å, 1 N at 3.37 Å
Pt ×4 at 0.5000 0.6724 0.2249; neighbours 1 N at 1.74 Å, 3 Cl at 2.29–2.41 Å
N ×4 at 0.5000 0.7684 0.2135; neighbours 1 Pt at 1.74 Å, 1 K at 3.37 Å
Cl ×4 at 0.5000 0.5399 0.2624; neighbours 1 Pt at 2.41 Å, 4 K at 3.20–3.39 Å
Cl ×4 at 0.5000 0.6540 0.9611; neighbours 1 Pt at 2.29 Å
Cl ×4 at 0.5000 0.6795 0.4945; neighbours 1 Pt at 2.32 Å, 2 K at 3.10 Å
O ×4 at 0.5000 0.9330 0.3901; neighbours 2 K at 2.73–2.76 Å
Volume 162.2 Å³ per formula unit, formation energy 14 kcal/mol